Crystal structures (calculated, ±1.2 kcal/mol per atom)

CuGePSe
Space group R3m (No. 160), 12 atoms in the conventional cell
Cell: a = 3.820 Å, c = 19.037 Å
Cu ×3 at 0.3333 0.6667 0.6692
Ge ×3 at 0.6667 0.3333 0.8364
P ×3 at 0.3333 0.6667 0.7859
Se ×3 at 0.6667 0.3333 0.9583
Volume 80.2 Å³ per formula unit, formation energy −20 kcal/mol

---

Pm2CuGe
Space group Fm-3m (No. 225), 16 atoms in the conventional cell
Cell: a = 7.116 Å
Pm ×8 at 0.2500 0.7500 0.2500
Cu ×4 at 0.0000 0.0000 0.0000
Ge ×4 at 0.0000 0.0000 0.5000
Volume 90.1 Å³ per formula unit, formation energy −52 kcal/mol